## Relaxed crystal structure (calculated, ±1.2 kcal/mol per atom)

### Cs2TlAlH6
Space group Fm-3m (No. 225), 40 atoms in the conventional cell
Cell: a = 8.693 Å
Cs ×8 at 0.7500 0.7500 0.7500
Al ×4 at 0.0000 0.0000 0.0000
Tl ×4 at 0.0000 0.5000 0.0000
H ×24 at 0.7040 0.0000 0.5000
Volume 164.2 Å³ per formula unit, formation energy -37 kcal/mol